Relaxed crystal structures (computed, machine-learned potential, ±0.05 eV per atom)

V4O3F9
Space group P1 (No. 1), 16 atoms in the conventional cell
Cell: a = 5.108 Å, b = 5.296 Å, c = 8.854 Å, α = 106.11 °, β = 90.66 °, γ = 118.63 °
V ×1 at 0.2797 0.5227 0.7671; neighbours 2 O at 1.62–2.15 Å, 4 F at 1.90–1.95 Å
V ×1 at 0.5287 0.0166 0.5044; neighbours 1 O at 1.61 Å, 5 F at 1.93–2.03 Å
V ×1 at 0.7343 0.4864 0.2374; neighbours 1 O at 1.64 Å, 5 F at 1.93–1.96 Å
V ×1 at 0.0105 0.0064 0.0029; neighbours 4 F at 1.90 Å, 2 O at 1.99–2.00 Å
O ×1 at 0.5687 0.7404 0.9103; neighbours 2 V at 1.62–2.00 Å
O ×1 at 0.4508 0.2674 0.0885; neighbours 2 V at 1.64–1.99 Å
O ×1 at 0.8783 0.2308 0.5897; neighbours 2 V at 1.61–2.15 Å
F ×1 at 0.0808 0.7523 0.4116; neighbours 2 V at 1.96–2.03 Å
F ×1 at 0.0747 0.7551 0.8238; neighbours 2 V at 1.91–1.94 Å
F ×1 at 0.0225 0.2585 0.8825; neighbours 2 V at 1.91–1.95 Å
F ×1 at 0.4368 0.7098 0.6087; neighbours 2 V at 1.90–1.96 Å
F ×1 at 0.5888 0.7657 0.3195; neighbours 2 V at 1.93 Å
F ×1 at 0.3802 0.2173 0.6718; neighbours 2 V at 1.91–1.96 Å
F ×1 at 0.5336 0.2670 0.3804; neighbours 2 V at 1.93 Å
F ×1 at 0.9924 0.7521 0.1215; neighbours 2 V at 1.90–1.96 Å
F ×1 at 0.9392 0.2515 0.1799; neighbours 2 V at 1.90–1.95 Å
Volume 199.0 Å³ per formula unit, formation energy -46.92 eV per formula unit

---

Li5Ni2V3O10
Space group P-1 (No. 2), 20 atoms in the conventional cell
Cell: a = 4.990 Å, b = 5.035 Å, c = 7.811 Å, α = 108.04 °, β = 102.73 °, γ = 99.77 °
Li ×2 at 0.1819 0.9225 0.4221; neighbours 6 O at 1.94–2.43 Å
Li ×2 at 0.3829 0.3016 0.7737; neighbours 6 O at 1.89–2.30 Å
Li ×1 at 0.5000 0.5000 0.5000; neighbours 6 O at 2.03–2.20 Å
V ×1 at 0.0000 0.5000 0.0000; neighbours 6 O at 1.96–2.09 Å
V ×2 at 0.6761 0.8977 0.8782; neighbours 6 O at 1.71–2.15 Å
Ni ×2 at 0.0865 0.6857 0.6868; neighbours 6 O at 1.97–2.23 Å
O ×2 at 0.0456 0.1069 0.8702; neighbours 3 V at 1.99–2.15 Å, 2 Li at 2.20–2.26 Å, 1 Ni at 2.23 Å
O ×2 at 0.3518 0.7260 0.9537; neighbours 3 V at 1.99–2.09 Å, 1 Ni at 2.14 Å, 2 Li at 2.22–2.30 Å
O ×2 at 0.1476 0.3075 0.5495; neighbours 4 Li at 1.89–2.03 Å, 2 Ni at 1.97–1.99 Å
O ×2 at 0.2419 0.4716 0.2251; neighbours 2 V at 1.94–1.96 Å, 3 Li at 2.02–2.43 Å, 1 Ni at 2.04 Å
O ×2 at 0.4777 0.9093 0.6729; neighbours 1 V at 1.71 Å, 4 Li at 2.06–2.20 Å, 1 Ni at 2.12 Å
Volume 175.9 Å³ per formula unit, formation energy -43.83 eV per formula unit

---

Ca3Si2P4
Space group P2_1/c (No. 14), 36 atoms in the conventional cell
Cell: a = 7.053 Å, b = 17.165 Å, c = 6.896 Å, β = 111.81 °
Ca ×4 at 0.2844 0.6840 0.4873; neighbours 6 P at 2.86–3.04 Å, 1 Si at 3.40 Å, 8 Ca at 3.94–4.36 Å
Ca ×4 at 0.2429 0.9376 0.4878; neighbours 6 P at 2.89–3.07 Å, 2 Si at 3.30–3.41 Å, 9 Ca at 3.77–4.36 Å
Ca ×4 at 0.2389 0.4423 0.4943; neighbours 6 P at 2.88–3.02 Å, 2 Si at 3.41–3.55 Å, 9 Ca at 3.77–4.32 Å
Si ×4 at 0.1838 0.2582 0.0853; neighbours 3 P at 2.26–2.29 Å, 1 Si at 2.31 Å, 2 Ca at 3.40–3.55 Å
Si ×4 at 0.2876 0.1284 0.4719; neighbours 3 P at 2.22–2.31 Å, 1 Si at 2.31 Å, 3 Ca at 3.30–3.41 Å
P ×4 at 0.9995 0.3012 0.2760; neighbours 2 Si at 2.28 Å, 4 Ca at 2.94–3.07 Å
P ×4 at 0.4557 0.1859 0.2788; neighbours 2 Si at 2.26–2.31 Å, 4 Ca at 2.96–3.04 Å
P ×4 at 0.0058 0.0686 0.2594; neighbours 1 Si at 2.23 Å, 5 Ca at 2.88–2.91 Å
P ×4 at 0.4908 0.4387 0.2446; neighbours 1 Si at 2.22 Å, 5 Ca at 2.86–2.91 Å
Volume 193.8 Å³ per formula unit, formation energy -8.94 eV per formula unit

---

Dy5Co6Sn18
Space group I4_1/acd (No. 142), 232 atoms in the conventional cell, origin choice 2
Cell: a = 13.499 Å, c = 26.912 Å
Dy ×8 at 0.0000 0.7500 0.3750; neighbours 12 Sn at 3.27–3.35 Å, 6 Co at 3.42–3.44 Å
Dy ×32 at 0.3618 0.1171 0.5562; neighbours 3 Co at 2.97–3.02 Å, 10 Sn at 3.05–3.25 Å, 1 Dy at 4.27 Å
Co ×16 at 0.5000 0.2500 0.7480; neighbours 6 Sn at 2.57–2.71 Å, 3 Dy at 2.97–3.42 Å
Co ×32 at 0.4986 0.0051 0.6248; neighbours 6 Sn at 2.56–2.71 Å, 3 Dy at 2.97–3.44 Å
Sn ×16 at 0.2946 0.0000 0.7500; neighbours 2 Sn at 3.05 Å, 2 Dy at 3.05 Å
Sn ×16 at 0.8244 0.5744 0.3750; neighbours 2 Co at 2.58 Å, 5 Sn at 2.93–3.33 Å, 3 Dy at 3.22–3.35 Å
Sn ×16 at 0.6712 0.4212 0.3750; neighbours 2 Co at 2.59 Å, 5 Sn at 2.93–3.34 Å, 3 Dy at 3.21–3.27 Å
Sn ×32 at 0.4109 0.1632 0.6689; neighbours 3 Co at 2.69–2.71 Å, 3 Dy at 3.15–3.17 Å, 3 Sn at 3.35 Å
Sn ×32 at 0.4923 0.9221 0.7110; neighbours 2 Co at 2.57 Å, 6 Sn at 2.97–3.36 Å, 3 Dy at 3.22–3.28 Å
Sn ×32 at 0.1742 0.2483 0.7113; neighbours 2 Co at 2.56–2.60 Å, 5 Sn at 2.92–3.36 Å, 3 Dy at 3.20–3.31 Å
Volume 613.0 Å³ per formula unit, formation energy -13.47 eV per formula unit

---

Li2Ti2AsPO10
Space group Pmc2_1 (No. 26), 32 atoms in the conventional cell
Cell: a = 6.461 Å, b = 7.297 Å, c = 7.433 Å
Li ×4 at 0.2394 0.7610 0.4963; neighbours 6 O at 2.01–2.22 Å
Ti ×2 at 0.0000 0.5271 0.8327; neighbours 6 O at 1.70–2.31 Å
Ti ×2 at 0.5000 0.9712 0.1652; neighbours 6 O at 1.70–2.21 Å
As ×2 at 0.5000 0.6157 0.8735; neighbours 4 O at 1.66–1.68 Å
P ×2 at 0.0000 0.8765 0.1260; neighbours 4 O at 1.53 Å
O ×2 at 0.0000 0.6017 0.6166; neighbours 2 Ti at 1.70–2.31 Å, 2 Li at 2.13 Å
O ×2 at 0.5000 0.9184 0.3885; neighbours 2 Ti at 1.70–2.21 Å, 2 Li at 2.19 Å
O ×4 at 0.7055 0.5218 0.3722; neighbours 1 As at 1.66 Å, 1 Ti at 1.96 Å, 1 Li at 2.01 Å
O ×4 at 0.1925 0.0006 0.6262; neighbours 1 P at 1.53 Å, 1 Ti at 2.02 Å, 1 Li at 2.02 Å
O ×2 at 0.5000 0.2679 0.5667; neighbours 1 As at 1.67 Å, 1 Ti at 1.89 Å
O ×2 at 0.0000 0.2420 0.4558; neighbours 1 P at 1.53 Å, 1 Ti at 1.92 Å
O ×2 at 0.0000 0.7544 0.2952; neighbours 1 P at 1.54 Å, 1 Ti at 2.07 Å, 2 Li at 2.15 Å
O ×2 at 0.5000 0.7510 0.6903; neighbours 1 As at 1.68 Å, 1 Ti at 2.04 Å, 2 Li at 2.22 Å
Volume 175.2 Å³ per formula unit, formation energy -42.45 eV per formula unit

---

Li2MnF4
Space group R-3m (No. 166), 21 atoms in the conventional cell
Cell: a = 3.252 Å, c = 26.142 Å
Li ×6 at 0.3333 0.6667 0.4642; neighbours 4 F at 1.88–1.96 Å
Mn ×3 at 0.3333 0.6667 0.6667; neighbours 6 F at 2.11 Å
F ×6 at 0.3333 0.6667 0.5393; neighbours 4 Li at 1.88–1.96 Å
F ×6 at 0.0000 0.0000 0.3700; neighbours 3 Mn at 2.11 Å
Volume 79.8 Å³ per formula unit, formation energy -21.09 eV per formula unit